## Polymorphs of ZnMo2O5 (calculated, ±5 kJ/mol)

1) Pmmn, 146.8 Å³ per formula unit, relative energy 79.4 kJ/mol
   Mo: 5 O at 1.66–2.05 Å
   O: 2 Mo at 1.86 Å
   O: 3 Mo at 2.02–2.05 Å
   O: 1 Mo at 1.66 Å
2) Cmcm, 109.8 Å³ per formula unit, relative energy 0.0 kJ/mol
   Zn: 6 O at 2.03–2.28 Å
   Mo: 5 O at 1.71–2.10 Å
   O: 2 Zn at 2.03 Å, 2 Mo at 2.10 Å
   O: 3 Mo at 2.05 Å, 1 Zn at 2.28 Å
   O: 1 Mo at 1.71 Å, 1 Zn at 2.08 Å

* * *

## Polymorphs of ZnMo4O8 (±7 meV/atom)

1) I4/m, 137.3 Å³ per formula unit, energy above the lowest 0 meV/atom; a = 9.760 Å, c = 2.882 Å
   Zn: 4 O at 2.02 Å
   Mo: 6 O at 2.01–2.10 Å, 4 Mo at 2.56–2.88 Å
   O: 3 Mo at 2.01–2.10 Å, 0 to 1 Zn at 2.02 Å
2) P1, 148.4 Å³ per formula unit, energy above the lowest 51 meV/atom; a = 5.699 Å, b = 5.700 Å, c = 6.100 Å, α = 64.2 °, β = 63.6 °, γ = 60.4 °
   Zn: 5 O at 2.07–2.25 Å
   Mo: 6 O at 2.00–2.14 Å, 3 to 4 Mo at 2.48–2.88 Å
   O: 3 Mo at 2.00–2.14 Å, 0 to 1 Zn at 2.07–2.25 Å
3) Cm, 152.2 Å³ per formula unit, energy above the lowest 148 meV/atom; a = 14.729 Å, b = 2.784 Å, c = 9.996 Å, β = 132.0 °
   Zn: 4 O at 2.01–2.07 Å
   Mo: 6 O at 1.87–2.27 Å, 2 to 4 Mo at 2.57–2.78 Å
   O: 3 Mo at 1.87–2.27 Å, 0 to 2 Zn at 2.01–2.07 Å